## Relaxed crystal structures (computed, machine-learned potential, ±1.2 kcal/mol per atom)

### Sr2MgCuWO6
Space group P1 (No. 1), 11 atoms in the conventional cell
Cell: a = 5.509 Å, b = 5.652 Å, c = 5.925 Å, α = 62.34 °, β = 80.61 °, γ = 64.15 °
Sr ×1 at 0.8132 0.4597 0.3096; neighbours 8 O at 2.43–3.13 Å
Sr ×1 at 0.1865 0.6285 0.5988; neighbours 8 O at 2.44–3.34 Å
Mg ×1 at 0.4580 0.2629 0.1271; neighbours 4 O at 1.93–2.09 Å
Cu ×1 at 0.5463 0.9172 0.7303; neighbours 2 O at 1.85 Å
W ×1 at 0.0075 0.0173 0.9631; neighbours 6 O at 1.88–2.10 Å
O ×1 at 0.1882 0.0920 0.6193; neighbours 1 Cu at 1.85 Å, 1 W at 2.06 Å, 3 Sr at 2.43–2.97 Å
O ×1 at 0.7996 0.9442 0.2878; neighbours 1 Mg at 1.93 Å, 1 W at 2.03 Å, 3 Sr at 2.46–3.01 Å
O ×1 at 0.6676 0.3723 0.7930; neighbours 1 W at 2.00 Å, 1 Mg at 2.09 Å, 2 Sr at 2.56–2.71 Å
O ×1 at 0.3175 0.6112 0.1807; neighbours 1 Mg at 1.94 Å, 1 W at 2.10 Å, 3 Sr at 2.50–3.13 Å
O ×1 at 0.1677 0.2015 0.0471; neighbours 1 W at 1.88 Å, 1 Mg at 1.95 Å, 3 Sr at 2.64–3.34 Å
O ×1 at 0.8718 0.8026 0.8849; neighbours 1 Cu at 1.86 Å, 1 W at 1.92 Å, 2 Sr at 2.44 Å
Volume 146.8 Å³ per formula unit, formation energy -615 kcal/mol

---

### VH2P3O10
Space group P2_1/c (No. 14), 64 atoms in the conventional cell
Cell: a = 7.328 Å, b = 8.813 Å, c = 12.337 Å, β = 113.51 °
V ×4 at 0.7512 0.0731 0.2085; neighbours 6 O at 1.94–2.05 Å
P ×4 at 0.8485 0.3937 0.1313; neighbours 4 O at 1.50–1.60 Å
P ×4 at 0.6464 0.3946 0.2935; neighbours 4 O at 1.50–1.57 Å
P ×4 at 0.2861 0.1214 0.0208; neighbours 4 O at 1.48–1.61 Å
H ×4 at 0.7159 0.1419 0.4411; neighbours 1 O at 0.98 Å
H ×4 at 0.2526 0.3229 0.1105; neighbours 1 O at 0.98 Å
O ×4 at 0.7261 0.4622 0.2026; neighbours 2 P at 1.57–1.60 Å
O ×4 at 0.6962 0.0829 0.5032; neighbours 1 H at 0.98 Å, 1 P at 1.54 Å
O ×4 at 0.7658 0.4837 0.4103; neighbours 2 P at 1.57–1.61 Å
O ×4 at 0.9730 0.9928 0.3431; neighbours 1 P at 1.50 Å, 1 V at 1.94 Å
O ×4 at 0.8954 0.2298 0.1632; neighbours 1 P at 1.50 Å, 1 V at 1.95 Å
O ×4 at 0.5075 0.1417 0.0758; neighbours 1 P at 1.50 Å, 1 V at 1.98 Å
O ×4 at 0.7036 0.2310 0.3166; neighbours 1 P at 1.50 Å, 1 V at 2.05 Å
O ×4 at 0.4283 0.4272 0.2500; neighbours 1 P at 1.50 Å, 1 V at 2.04 Å
O ×4 at 0.1929 0.4170 0.3932; neighbours 1 P at 1.48 Å, 1 V at 2.01 Å
O ×4 at 0.1768 0.2615 0.0413; neighbours 1 H at 0.98 Å, 1 P at 1.55 Å
Volume 182.7 Å³ per formula unit, formation energy -834 kcal/mol

---

### Ca3Mn2Ir2O12
Space group P1 (No. 1), 19 atoms in the conventional cell
Cell: a = 5.249 Å, b = 5.332 Å, c = 7.491 Å, α = 90.16 °, β = 90.02 °, γ = 90.72 °
Ca ×1 at 0.0071 0.9531 0.2494; neighbours 10 O at 2.29–3.01 Å
Ca ×1 at 0.4851 0.4490 0.2508; neighbours 10 O at 2.28–3.09 Å
Ca ×1 at 0.9914 0.0467 0.7509; neighbours 10 O at 2.28–3.04 Å
Mn ×1 at 0.9977 0.4995 0.9925; neighbours 6 O at 1.86–1.97 Å
Mn ×1 at 0.5000 0.9914 0.5066; neighbours 6 O at 1.85–1.96 Å
Ir ×1 at 0.9966 0.5003 0.5082; neighbours 6 O at 1.90–1.99 Å
Ir ×1 at 0.5013 0.9932 0.9920; neighbours 6 O at 1.90–1.99 Å
O ×1 at 0.0907 0.4911 0.7536; neighbours 1 Mn at 1.86 Å, 1 Ir at 1.90 Å, 2 Ca at 2.42–3.01 Å
O ×1 at 0.1999 0.2051 0.0375; neighbours 1 Mn at 1.94 Å, 1 Ir at 1.98 Å, 3 Ca at 2.31–2.55 Å
O ×1 at 0.2047 0.2013 0.4628; neighbours 1 Mn at 1.95 Å, 1 Ir at 1.97 Å, 3 Ca at 2.31–2.56 Å
O ×1 at 0.2863 0.7078 0.0530; neighbours 1 Mn at 1.92 Å, 1 Ir at 1.94 Å, 2 Ca at 2.29–2.46 Å
O ×1 at 0.2888 0.7147 0.4464; neighbours 1 Mn at 1.89 Å, 1 Ir at 1.96 Å, 2 Ca at 2.29–2.46 Å
O ×1 at 0.4168 0.9625 0.7459; neighbours 1 Mn at 1.85 Å, 1 Ir at 1.90 Å, 2 Ca at 2.28–3.04 Å
O ×1 at 0.5771 0.0225 0.2511; neighbours 1 Mn at 1.96 Å, 1 Ir at 1.99 Å, 4 Ca at 2.29–3.09 Å
O ×1 at 0.7020 0.2898 0.5479; neighbours 1 Ir at 1.92 Å, 1 Mn at 1.93 Å, 2 Ca at 2.52–2.65 Å
O ×1 at 0.7070 0.2940 0.9531; neighbours 1 Mn at 1.89 Å, 1 Ir at 1.94 Å, 2 Ca at 2.51–2.65 Å
O ×1 at 0.8121 0.8002 0.9687; neighbours 1 Mn at 1.90 Å, 1 Ir at 1.95 Å, 2 Ca at 2.29–2.47 Å
O ×1 at 0.8048 0.8102 0.5303; neighbours 1 Mn at 1.89 Å, 1 Ir at 1.95 Å, 2 Ca at 2.29–2.47 Å
O ×1 at 0.9155 0.5064 0.2490; neighbours 1 Mn at 1.97 Å, 1 Ir at 1.99 Å, 4 Ca at 2.28–3.01 Å
Volume 209.6 Å³ per formula unit, formation energy -822 kcal/mol

---

### LuZrF7
Space group P2_1 (No. 4), 18 atoms in the conventional cell
Cell: a = 5.937 Å, b = 5.681 Å, c = 8.093 Å, β = 103.16 °
Lu ×2 at 0.3486 0.8014 0.8134; neighbours 8 F at 2.13–2.33 Å
Zr ×2 at 0.1833 0.7943 0.2737; neighbours 6 F at 2.00–2.02 Å
F ×2 at 0.5341 0.5911 0.0164; neighbours 2 Lu at 2.13–2.16 Å
F ×2 at 0.0680 0.0551 0.7356; neighbours 1 Zr at 2.01 Å, 1 Lu at 2.18 Å
F ×2 at 0.0724 0.5339 0.7459; neighbours 1 Zr at 2.02 Å, 1 Lu at 2.21 Å
F ×2 at 0.5658 0.5352 0.7084; neighbours 1 Zr at 2.00 Å, 1 Lu at 2.27 Å
F ×2 at 0.2344 0.8000 0.5261; neighbours 1 Zr at 2.00 Å, 1 Lu at 2.27 Å
F ×2 at 0.1353 0.7941 0.0213; neighbours 1 Zr at 2.00 Å, 1 Lu at 2.33 Å
F ×2 at 0.6001 0.0185 0.7106; neighbours 1 Zr at 2.01 Å, 1 Lu at 2.24 Å
Volume 132.9 Å³ per formula unit, formation energy -861 kcal/mol

---

### MoBr2O2
Space group Cc (No. 9), 20 atoms in the conventional cell
Cell: a = 15.231 Å, b = 3.921 Å, c = 7.713 Å, β = 104.44 °
Mo ×4 at 0.9996 0.9326 0.4994; neighbours 4 O at 1.72–2.22 Å, 2 Br at 2.44 Å
Br ×4 at 0.6612 0.4706 0.1276; neighbours 1 Mo at 2.44 Å
Br ×4 at 0.8379 0.9707 0.9684; neighbours 1 Mo at 2.44 Å
O ×4 at 0.9995 0.5030 0.0217; neighbours 2 Mo at 1.72–2.22 Å
O ×4 at 0.9996 0.9886 0.2772; neighbours 2 Mo at 1.73–2.16 Å
Volume 111.5 Å³ per formula unit, formation energy -150 kcal/mol

---

### W2As3
Space group C2/m (No. 12), 20 atoms in the conventional cell
Cell: a = 13.314 Å, b = 3.267 Å, c = 9.578 Å, β = 124.75 °
As ×4 at 0.1049 0.0000 0.6296; neighbours 1 As at 2.46 Å, 4 W at 2.56–2.60 Å
As ×4 at 0.9166 0.5000 0.6868; neighbours 4 W at 2.52–2.58 Å
As ×4 at 0.3770 0.5000 0.9539; neighbours 4 W at 2.53–2.62 Å
W ×4 at 0.8477 0.5000 0.1291; neighbours 6 As at 2.53–2.62 Å, 5 W at 2.87–3.28 Å
W ×4 at 0.7474 0.5000 0.3723; neighbours 6 As at 2.52–2.57 Å, 5 W at 2.91–3.28 Å
Volume 85.6 Å³ per formula unit, formation energy -17 kcal/mol